Lowest-energy products of mixtures of solids, 0 K (computed, machine-learned potential)

2 PtTe + PbTe ⟶ PtTe2 + PtPbTe   -0.36 ± 0.18 eV
ZnBr2 + ScBr3: no products of lower energy found

PtTe + Cs2Te → Pt + 2 CsTe   -0.06 ± 0.19 eV
ErN + Ta: no products of lower energy found
18 CuS + 12 In → 2 Cu + Cu7In3 + 9 CuInS2   -14.88 ± 1.4 eV

20 PtTe + 20 Be = Pt + 4 Be5Pt + 5 Pt3Te4   −256 ± 40 kcal/mol
GeBr4 + LaBr3: no products of lower energy found
PuSe2 + 2 Eu = Pu + 2 EuSe   −101 ± 4 kcal/mol
PtI4 + EuI2: no products of lower energy found
HoF3 + Ti: no products of lower energy found
TbF3 + Dy = Tb + DyF3   0 ± 2 kcal/mol
Na2S + Os: no products of lower energy found
Nd2O3 + 2 Tm = 2 Nd + Tm2O3   −22 ± 3 kcal/mol

PtTe polymorphs (±1.3 kJ/mol)

1) P6_3/mmc, 42.5 Å³ per formula unit, energy above the lowest 31.3 kJ/mol
   Te: 6 Pt at 2.79 Å
   Pt: 2 Pt at 2.79 Å, 6 Te at 2.79 Å
2) R-3m, 44.3 Å³ per formula unit, energy above the lowest 0.0 kJ/mol
   Te: 3 Pt at 2.60 Å
   Pt: 3 Te at 2.60 Å, 3 Pt at 2.69 Å

TiPtSi polymorphs (±0.5 kcal/mol)

1) Pnma, 43.8 Å³ per formula unit, energy above the lowest 0.0 kcal/mol; a = 6.340 Å, b = 3.786 Å, c = 7.305 Å
   Ti (0.527, 0.750, 0.326): 5 Si at 2.63–2.76 Å, 6 Pt at 2.91–2.97 Å, 6 Ti at 3.19–3.79 Å
   Si (0.759, 0.750, 0.624): 4 Pt at 2.38–2.51 Å, 5 Ti at 2.63–2.76 Å
   Pt (0.648, 0.750, 0.936): 4 Si at 2.38–2.51 Å, 2 Pt at 2.82 Å, 6 Ti at 2.91–2.97 Å
2) F-43m, 50.0 Å³ per formula unit, energy above the lowest 7.4 kcal/mol; a = 5.849 Å
   Ti (0.750, 0.250, 0.250): 4 Pt at 2.53 Å, 6 Si at 2.92 Å
   Si (0.250, 0.750, 0.750): 4 Pt at 2.53 Å, 6 Ti at 2.92 Å
   Pt (0.500, 0.500, 0.000): 4 Ti at 2.53 Å, 4 Si at 2.53 Å

Crystal structure (±0.03 eV/atom)

### Ba6Ti5PtO18
Space group P3m1 (No. 156), 30 atoms in the conventional cell
Cell: a = 5.697 Å, c = 14.016 Å
Ba ×1 at 0.6667 0.3333 0.5945
Ba ×1 at 0.3333 0.6667 0.4018
Ba ×1 at 0.3333 0.6667 0.0910
Ba ×1 at 0.6667 0.3333 0.9020
Ba ×1 at 0.0000 0.0000 0.7477
Ba ×1 at 0.0000 0.0000 0.2473
Ti ×1 at 0.0000 0.0000 0.4948
Ti ×1 at 0.0000 0.0000 0.9927
Ti ×1 at 0.3333 0.6667 0.6482
Ti ×1 at 0.3333 0.6667 0.8388
Ti ×1 at 0.6667 0.3333 0.1469
Pt ×1 at 0.6667 0.3333 0.3424
O ×3 at 0.1664 0.3327 0.5847
O ×3 at 0.8375 0.6750 0.4250
O ×3 at 0.8333 0.6667 0.0822
O ×3 at 0.1642 0.3284 0.9220
O ×3 at 0.4835 0.9670 0.7534
O ×3 at 0.5143 0.0286 0.2501
Volume 393.9 Å³ per formula unit, formation energy -3.166 eV/atom